## Crystal structures (computed, from a machine-learned potential, ±5 kJ/mol per atom)

PbNd2Si2S8
Space group Cc (No. 9), 52 atoms in the conventional cell
Cell: a = 15.196 Å, b = 8.969 Å, c = 10.042 Å, β = 118.54 °
Nd ×4 at 0.6570 0.4027 0.2498
Nd ×4 at 0.0010 0.4419 0.2453
Si ×4 at 0.9111 0.7353 0.9796
Si ×4 at 0.0889 0.2373 0.0199
Pb ×4 at 0.3346 0.4186 0.2578
S ×4 at 0.4309 0.4477 0.0808
S ×4 at 0.0588 0.6499 0.0561
S ×4 at 0.8294 0.5938 0.0475
S ×4 at 0.5875 0.5143 0.9515
S ×4 at 0.9438 0.3292 0.9324
S ×4 at 0.1649 0.3684 0.9303
S ×4 at 0.8344 0.7354 0.7389
S ×4 at 0.1576 0.2391 0.2602
Volume 300.6 Å³ per formula unit, formation energy -1785 kJ/mol

YH3
Space group P6_3cm (No. 185), 24 atoms in the conventional cell
Cell: a = 6.284 Å, c = 6.545 Å
Y ×6 at 0.6710 0.6710 0.7510
H ×6 at 0.2991 0.2991 0.5914
H ×6 at 0.3571 0.3571 0.9091
H ×2 at 0.0000 0.0000 0.8212
H ×4 at 0.3333 0.6667 0.7010
Volume 37.3 Å³ per formula unit, formation energy -267 kJ/mol

Sr8Cu4Mn6S4O15
Space group C2/m (No. 12), 74 atoms in the conventional cell
Cell: a = 5.445 Å, b = 34.410 Å, c = 5.445 Å, β = 90.11 °
Sr ×8 at 0.2602 0.0563 0.7398
Sr ×8 at 0.2530 0.1659 0.7469
Mn ×8 at 0.2453 0.1119 0.2453
Mn ×4 at 0.2470 0.5000 0.7471
Cu ×4 at 0.0000 0.2499 0.0000
Cu ×4 at 0.5000 0.2501 0.5000
S ×8 at 0.2505 0.2081 0.2501
O ×8 at 0.2166 0.0542 0.2166
O ×4 at 0.0000 0.1231 0.0000
O ×4 at 0.5000 0.1149 0.5000
O ×4 at 0.5000 0.1192 0.0000
O ×4 at 0.0000 0.1192 0.5000
O ×2 at 0.0000 0.5000 0.5000
O ×2 at 0.0000 0.0000 0.5000
O ×2 at 0.0000 0.5000 0.0000
Volume 510.1 Å³ per formula unit, formation energy -8014 kJ/mol

K2Tc3Se6
Space group C2/c (No. 15), 88 atoms in the conventional cell
Cell: a = 17.066 Å, b = 9.984 Å, c = 12.249 Å, β = 91.61 °
K ×4 at 0.5000 0.1052 0.2500
K ×4 at 0.5000 0.7188 0.2500
K ×8 at 0.3857 0.7368 0.9804
Tc ×8 at 0.1588 0.8454 0.4719
Tc ×8 at 0.2927 0.8192 0.3728
Tc ×8 at 0.7091 0.1061 0.4199
Se ×8 at 0.1623 0.9146 0.6673
Se ×8 at 0.7564 0.0427 0.0738
Se ×8 at 0.3346 0.7282 0.7223
Se ×8 at 0.4177 0.8630 0.4816
Se ×8 at 0.5297 0.5332 0.9162
Se ×8 at 0.3535 0.9085 0.1932
Volume 260.8 Å³ per formula unit, formation energy -898 kJ/mol

C15Br7
Space group P-1 (No. 2), 88 atoms in the conventional cell
Cell: a = 12.476 Å, b = 12.747 Å, c = 12.862 Å, α = 60.49 °, β = 62.66 °, γ = 84.71 °
C ×2 at 0.2731 0.3502 0.3493
C ×2 at 0.4637 0.2675 0.3438
C ×2 at 0.5141 0.3932 0.2970
C ×2 at 0.2140 0.5269 0.0170
C ×2 at 0.3343 0.1851 0.2929
C ×2 at 0.5236 0.6053 0.2151
C ×2 at 0.6491 0.4445 0.2129
C ×2 at 0.1869 0.3915 0.0833
C ×2 at 0.2817 0.5610 0.2417
C ×2 at 0.7117 0.3994 0.1164
C ×2 at 0.5387 0.2330 0.2379
C ×2 at 0.7198 0.6526 0.0059
C ×2 at 0.3128 0.2314 0.0805
C ×2 at 0.4458 0.4804 0.2988
C ×2 at 0.3465 0.6897 0.1561
C ×2 at 0.4685 0.1885 0.2102
C ×2 at 0.6467 0.5795 0.1385
C ×2 at 0.7130 0.2951 0.0104
C ×2 at 0.3566 0.7496 0.0169
C ×2 at 0.5180 0.1737 0.0895
C ×2 at 0.3408 0.2631 0.3487
C ×2 at 0.6736 0.2732 0.1501
C ×2 at 0.4465 0.2303 0.0128
C ×2 at 0.2081 0.3291 0.2050
C ×2 at 0.3121 0.4610 0.3461
C ×2 at 0.4797 0.6951 0.1205
C ×2 at 0.1904 0.5914 0.0951
C ×2 at 0.2762 0.2417 0.2038
C ×2 at 0.2110 0.5165 0.2145
C ×2 at 0.1828 0.3788 0.2955
Br ×2 at 0.0190 0.3355 0.1349
Br ×2 at 0.0117 0.3183 0.4445
Br ×2 at 0.1552 0.1097 0.8676
Br ×2 at 0.2175 0.0866 0.1238
Br ×2 at 0.0253 0.6350 0.1519
Br ×2 at 0.2458 0.0168 0.4384
Br ×2 at 0.2172 0.4498 0.5239
Br ×2 at 0.5204 0.9985 0.1486
Br ×2 at 0.7264 0.4050 0.3284
Br ×2 at 0.2637 0.7822 0.2486
Br ×2 at 0.4716 0.3334 0.6726
Br ×2 at 0.7595 0.1515 0.2368
Br ×2 at 0.0792 0.1066 0.7374
Br ×2 at 0.4553 0.1517 0.5217
Volume 389.3 Å³ per formula unit, formation energy 546 kJ/mol

RbMoP2O7
Space group P2_1/c (No. 14), 44 atoms in the conventional cell
Cell: a = 7.477 Å, b = 10.359 Å, c = 8.391 Å, β = 105.88 °
Rb ×4 at 0.1848 0.8201 0.5548
Mo ×4 at 0.2346 0.0994 0.2597
P ×4 at 0.1313 0.4005 0.3275
P ×4 at 0.4393 0.1369 0.6919
O ×4 at 0.4515 0.2800 0.7342
O ×4 at 0.0046 0.9998 0.7206
O ×4 at 0.3228 0.1037 0.5200
O ×4 at 0.1351 0.0937 0.0058
O ×4 at 0.3369 0.4326 0.3151
O ×4 at 0.0788 0.2673 0.2524
O ×4 at 0.6338 0.4184 0.2362
Volume 156.3 Å³ per formula unit, formation energy -2542 kJ/mol

## Crystal structure (±0.05 eV per atom)

Dy2AgTl
Space group Fm-3m (No. 225), 16 atoms in the conventional cell
Cell: a = 7.360 Å
Dy ×8 at 0.7500 0.7500 0.2500; neighbours 4 Ag at 3.19 Å, 4 Tl at 3.19 Å, 6 Dy at 3.68 Å
Tl ×4 at 0.5000 0.5000 0.5000; neighbours 8 Dy at 3.19 Å
Ag ×4 at 0.0000 0.0000 0.0000; neighbours 8 Dy at 3.19 Å
Volume 99.7 Å³ per formula unit, formation energy -1.67 eV per formula unit